## Mixtures of solids and their lowest-energy products at 0 K (calculated)

TiI4 + 28 PtI2 -> 20 PtI3 + TiPt8   -24 ± 7 kcal/mol
ZrI4 + NdI3: no products of lower energy found
BaO + V: no products of lower energy found


## Ti–I compounds (±0.03 eV per atom of the compound)

| compound | I per Ti | formation energy per Ti (eV) | formation energy per I (eV) |
| --- | --- | --- | --- |
| TiI2 | 2.00 | -2.60 | -1.30 |
| TiI3 | 3.00 | -3.74 | -1.25 |
| TiI4 | 4.00 | -4.02 | -1.01 |

2 TiI2 + I2 → 2 TiI3: -2.28 ± 0.16 eV, or -1.14 per I
2 TiI3 + I2 -> 2 TiI4: -0.57 ± 0.2 eV, or -0.28 per I


## Mixtures of solids and their lowest-energy products at 0 K

2 TiI4 + 2 Hg = Hg2I2 + 2 TiI3   -60 ± 20 kJ/mol
2 RhBr3 + 3 Ni = 2 Rh + 3 NiBr2   -215 ± 20 kJ/mol


## TiI3 polymorphs (±0.6 kcal/mol)

1) Pmmn, 138.4 Å³ per formula unit, energy above the lowest 0.0 kcal/mol; a = 6.442 Å, b = 12.189 Å, c = 7.049 Å; origin choice 2
   Ti (0.974, 0.750, 0.254): 6 I at 2.73–2.84 Å, 1 Ti at 2.89 Å
   I (0.750, 0.586, 0.090): 2 Ti at 2.73 Å
   I (0.750, 0.093, 0.590): 2 Ti at 2.83 Å
   I (0.750, 0.750, 0.582): 2 Ti at 2.73 Å
   I (0.750, 0.250, 0.060): 2 Ti at 2.84 Å

2) P-62m, 138.6 Å³ per formula unit, energy above the lowest 0.2 kcal/mol; a = 7.055 Å, c = 6.430 Å
   Ti (0.000, 0.000, 0.774): 6 I at 2.74–2.83 Å
   I (0.328, 0.000, 0.000): 2 Ti at 2.74 Å
   I (0.314, 0.314, 0.500): 2 Ti at 2.83 Å